# Mixtures of solids and their lowest-energy products at 0 K (calculated, from a machine-learned potential)

TiBr4 + NdBr3: no products of lower energy found
3 FeF2 + 2 Eu -> 3 Fe + 2 EuF3   -257 ± 5 kcal/mol
Cs2Te + Tb: no products of lower energy found
12 ReCl4 + 16 Rh -> 3 ReCl3 + 13 RhCl3 + 3 Re3Rh   -236 ± 18 kcal/mol
4 AlBr3 + 3 Th -> 4 Al + 3 ThBr4   -203 ± 9 kcal/mol
LiBr + ThBr4: no products of lower energy found
MgTe + 2 Cs -> Mg + Cs2Te   -35 ± 4 kcal/mol
MgI2 + GeI2: no products of lower energy found


# Numbers of Br neighbours of Ti, 20 sites with Br alone

neighbours  share
4           10%
6           90%


# Average K voltages between lowest structures, 0 K (±0.17 V)

| composition without K | step | K per unit of it | voltage against K metal (V) |
| --- | --- | --- | --- |
| TiBr3 | TiBr3 to KTiBr3 | 0 to 1 | 2.37 |
| BeZr6Cl15 | K2BeZr6Cl15 to K3BeZr6Cl15 | 2 to 3 | 2.44 |